Relaxed crystal structures (computed, ±0.7 kcal/mol per atom)

### SrLa3Mn4O12
Space group I4/mmm (No. 139), 40 atoms in the conventional cell
Cell: a = 7.727 Å, c = 7.719 Å
Sr ×2; neighbours 12 O at 2.58–2.87 Å
La ×4; neighbours 12 O at 2.59–2.84 Å
La ×2; neighbours 12 O at 2.63–2.89 Å
Mn ×8; neighbours 6 O at 1.94 Å
O ×16; neighbours 2 Mn at 1.94 Å, 3 La at 2.59–2.84 Å, 1 Sr at 2.87 Å
O ×8; neighbours 2 Mn at 1.94 Å, 1 Sr at 2.58 Å, 3 La at 2.74–2.89 Å
Volume 230.4 Å³ per formula unit, formation energy -1336 kcal/mol

---

### Sr2LaMn2O7
Space group I4/mmm (No. 139), 24 atoms in the conventional cell
Cell: a = 3.847 Å, c = 19.942 Å
Sr ×4; neighbours 9 O at 2.46–2.73 Å
La ×2; neighbours 12 O at 2.66–2.72 Å
Mn ×4; neighbours 6 O at 1.90–1.96 Å
O ×2; neighbours 2 Mn at 1.96 Å, 4 La at 2.72 Å
O ×4; neighbours 1 Mn at 1.90 Å, 5 Sr at 2.46–2.73 Å
O ×8; neighbours 2 Mn at 1.93 Å, 2 Sr at 2.65 Å, 2 La at 2.66 Å
Volume 147.5 Å³ per formula unit, formation energy -797 kcal/mol
Same arrangement of atoms: Ba2LaMn2O7, Sr2NdMn2O7, Ca2LaMn2O7, RbK2Mn2F7